Bond lengths by coordination number (computed, machine-learned potential)

bond,neighbours,"average length, median (Å)","average length, middle 80% (Å)",crystals,example
Ca–N,2,2.30,2.28–2.37,5,Ca7Mn2N6
Ca–N,3,2.39,2.33–2.43,24,Ca11Pb2N10
Ca–N,4,2.46,2.41–2.57,128,Ca2NiN2
Ca–N,5,2.51,2.44–2.58,120,Ca11Re2N10
Ca–N,6,2.54,2.41–2.64,114,TlCa7N4
Ca–N,7,2.57,2.50–2.67,8,Ca2MnN3
Ca–N,8,2.65,2.48–2.67,8,CaN6


Ca2Si5N8 polymorphs (±7 meV/atom)

a) Pbca, 172.2 Å³ per formula unit, energy above the lowest 0 meV/atom; a = 9.616 Å, b = 13.590 Å, c = 10.540 Å
   Ca: 6 to 7 N at 2.39–3.02 Å
   Si: 4 N at 1.65–1.78 Å
   N: 2 to 3 Si at 1.65–1.78 Å, 1 to 3 Ca at 2.39–3.02 Å
b) Cc, 179.0 Å³ per formula unit, energy above the lowest 0 meV/atom; a = 14.311 Å, b = 5.590 Å, c = 9.654 Å, β = 112.0 °
   Ca: 7 N at 2.31–3.13 Å
   Si: 4 N at 1.67–1.79 Å
   N: 2 to 3 Si at 1.67–1.79 Å, 0 to 3 Ca at 2.31–3.13 Å


CaP3NO9 polymorphs (±9 kJ/mol)

a) Ama2, 238.1 Å³ per formula unit, relative energy 265.1 kJ/mol; a = 10.574 Å, b = 7.205 Å, c = 12.502 Å
   Ca: 6 O at 2.25–2.48 Å
   P: 4 O at 1.47–1.65 Å
   O: 1 to 2 P at 1.47–1.65 Å, 0 to 1 Ca at 2.25–2.48 Å

b) Pnma, 270.2 Å³ per formula unit, relative energy 25.1 kJ/mol; a = 13.815 Å, b = 8.211 Å, c = 9.527 Å
   Ca: 5 O at 2.25–2.30 Å
   P: 4 O at 1.46–1.64 Å
   N: 1 O at 1.34 Å
   O: 1 to 2 P at 1.46–1.64 Å, 0 to 1 Ca at 2.25–2.30 Å, 0 to 1 N at 1.34 Å

c) P2_1/c, 227.8 Å³ per formula unit, relative energy 0.0 kJ/mol; a = 7.299 Å, b = 10.132 Å, c = 13.842 Å, β = 117.1 °
   Ca: 6 O at 2.26–2.71 Å
   P: 4 O at 1.45–1.66 Å
   N: 1 O at 1.35 Å
   O: 1 to 2 P at 1.45–1.66 Å, 0 to 1 Ca at 2.26–2.71 Å, 0 to 1 N at 1.35 Å


Average voltages against Ca, lowest structures at 0 K (±0.12 V)

MnN3: step Ca2MnN3 to Ca3MnN3; Ca per unit of it 2 to 3; voltage against Ca metal 0.79 V. SnN2: step CaSnN2 to Ca2SnN2; Ca per unit of it 1 to 2; voltage against Ca metal 0.82 V. VN3: step Ca2VN3 to Ca3VN3; Ca per unit of it 2 to 3; voltage against Ca metal 0.28 V. BaFe4O7: step BaFe4O7 to BaCaFe4O7; Ca per unit of it 0 to 1; voltage against Ca metal 1.74 V.


Crystal structure (±0.05 eV/atom)

Ca4MnN4
Space group P-1 (No. 2), 18 atoms in the conventional cell
Cell: a = 5.923 Å, b = 5.966 Å, c = 8.733 Å, α = 78.40 °, β = 70.83 °, γ = 68.82 °
Ca ×2; neighbours 5 N at 2.40–2.57 Å
Ca ×2; neighbours 4 N at 2.38–2.46 Å
Ca ×2; neighbours 5 N at 2.35–2.53 Å
Ca ×2; neighbours 6 N at 2.45–2.90 Å
Mn ×2; neighbours 4 N at 1.89–1.92 Å
N ×2; neighbours 1 Mn at 1.89 Å, 5 Ca at 2.35–2.51 Å
N ×2; neighbours 1 Mn at 1.91 Å, 5 Ca at 2.39–2.90 Å
N ×2; neighbours 1 Mn at 1.92 Å, 5 Ca at 2.38–2.49 Å
N ×2; neighbours 1 Mn at 1.91 Å, 5 Ca at 2.48–2.70 Å
Volume 135.3 Å³ per formula unit, formation energy -0.794 eV/atom


Crystal structures (±3 kJ/mol per atom)

NaCaTiPS2O12
Space group Cc (No. 9), 216 atoms in the conventional cell
Cell: a = 14.783 Å, b = 8.824 Å, c = 22.360 Å, β = 92.10 °
Na ×4; neighbours 5 O at 2.30–2.59 Å
Na ×4; neighbours 5 O at 2.30–2.63 Å
Na ×4; neighbours 6 O at 2.28–2.60 Å
Ca ×4; neighbours 6 O at 2.17–2.33 Å
Ca ×4; neighbours 6 O at 2.24–2.32 Å
Ca ×4; neighbours 6 O at 2.20–2.34 Å
Ti ×4; neighbours 6 O at 1.86–2.04 Å
Ti ×4; neighbours 6 O at 1.84–2.19 Å
Ti ×4; neighbours 6 O at 1.80–2.06 Å
P ×4; neighbours 4 O at 1.48–1.58 Å
P ×4; neighbours 4 O at 1.49–1.58 Å
P ×4; neighbours 4 O at 1.49–1.60 Å
S ×4; neighbours 4 O at 1.44–1.51 Å
S ×4; neighbours 4 O at 1.44–1.52 Å
S ×4; neighbours 4 O at 1.43–1.53 Å
S ×4; neighbours 4 O at 1.43–1.52 Å
S ×4; neighbours 4 O at 1.43–1.51 Å
S ×4; neighbours 4 O at 1.43–1.52 Å
O ×4; neighbours 1 P at 1.58 Å, 1 Ti at 1.86 Å
O ×4; neighbours 1 S at 1.51 Å, 1 Ti at 1.97 Å
O ×4; neighbours 1 S at 1.52 Å, 1 Ti at 2.00 Å
O ×4; neighbours 1 P at 1.48 Å, 1 Ca at 2.17 Å, 1 Na at 2.28 Å
O ×4; neighbours 1 S at 1.44 Å, 1 Ca at 2.28 Å
O ×4; neighbours 1 S at 1.45 Å, 1 Ca at 2.33 Å
O ×4; neighbours 1 S at 1.53 Å, 1 Ti at 1.92 Å
O ×4; neighbours 1 S at 1.52 Å, 1 Ti at 2.03 Å, 1 Na at 2.60 Å
O ×4; neighbours 1 P at 1.58 Å, 1 Ti at 1.84 Å
O ×4; neighbours 1 S at 1.43 Å, 1 Ca at 2.26 Å
O ×4; neighbours 1 P at 1.49 Å, 1 Ca at 2.25 Å, 1 Na at 2.46 Å
O ×4; neighbours 1 S at 1.43 Å, 1 Ca at 2.28 Å
O ×4; neighbours 1 S at 1.50 Å, 1 Ti at 2.03 Å
O ×4; neighbours 1 S at 1.52 Å, 1 Ti at 1.94 Å
O ×4; neighbours 1 P at 1.60 Å, 1 Ti at 1.80 Å
O ×4; neighbours 1 S at 1.43 Å, 1 Ca at 2.29 Å
O ×4; neighbours 1 P at 1.49 Å, 1 Ca at 2.20 Å, 1 Na at 2.30 Å
O ×4; neighbours 1 S at 1.43 Å, 1 Ca at 2.23 Å
O ×4; neighbours 1 S at 1.51 Å, 1 Ti at 2.00 Å, 1 Na at 2.30 Å
O ×4; neighbours 1 P at 1.55 Å, 1 Ti at 1.94 Å, 1 Na at 2.36 Å
O ×4; neighbours 1 S at 1.49 Å, 1 Ti at 2.04 Å, 1 Na at 2.59 Å
O ×4; neighbours 1 S at 1.44 Å, 1 Ca at 2.30 Å
O ×4; neighbours 1 S at 1.45 Å, 1 Ca at 2.26 Å
O ×4; neighbours 1 P at 1.51 Å, 1 Ca at 2.28 Å, 2 Na at 2.40–2.51 Å
O ×4; neighbours 1 P at 1.57 Å, 1 Ti at 1.91 Å, 1 Na at 2.35 Å
O ×4; neighbours 1 S at 1.50 Å, 1 Ti at 2.19 Å, 1 Na at 2.30 Å
O ×4; neighbours 1 S at 1.50 Å, 1 Ti at 1.99 Å
O ×4; neighbours 1 S at 1.44 Å, 1 Ca at 2.31 Å
O ×4; neighbours 1 S at 1.44 Å, 1 Ca at 2.32 Å
O ×4; neighbours 1 P at 1.50 Å, 1 Ca at 2.24 Å, 1 Na at 2.33 Å
O ×4; neighbours 1 S at 1.48 Å, 1 Ti at 2.06 Å
O ×4; neighbours 1 P at 1.57 Å, 1 Ti at 1.89 Å, 1 Na at 2.49 Å
O ×4; neighbours 1 S at 1.49 Å, 1 Ti at 2.06 Å, 1 Na at 2.34 Å
O ×4; neighbours 1 P at 1.50 Å, 1 Ca at 2.23 Å, 2 Na at 2.50–2.63 Å
O ×4; neighbours 1 S at 1.44 Å, 1 Ca at 2.34 Å
O ×4; neighbours 1 S at 1.44 Å, 1 Ca at 2.30 Å
Volume 242.9 Å³ per formula unit, formation energy -4113 kJ/mol

Na3CaTi3P5SO24
Space group P1 (No. 1), 111 atoms in the conventional cell
Cell: a = 8.549 Å, b = 8.635 Å, c = 21.879 Å, α = 89.34 °, β = 89.67 °, γ = 60.34 °
Na: neighbours 6 to 8 O at 2.22–3.03 Å
Ca: neighbours 6 O at 2.17–2.35 Å
Ti: neighbours 6 O at 1.82–2.14 Å
P: neighbours 4 O at 1.48–1.61 Å
S: neighbours 4 O at 1.43–1.50 Å
O: neighbours 0 to 1 P at 1.48–1.61 Å, 0 to 1 Ca at 2.17–2.35 Å, 0 to 2 Na at 2.22–3.03 Å, 0 to 1 S at 1.43–1.50 Å, 0 to 1 Ti at 1.82–2.14 Å
Volume 467.9 Å³ per formula unit, formation energy -9650 kJ/mol

Na3Ca2Ti2P3S3O24
Space group P1 (No. 1), 111 atoms in the conventional cell
Cell: a = 8.654 Å, b = 8.704 Å, c = 22.306 Å, α = 90.19 °, β = 90.27 °, γ = 119.49 °
Na: neighbours 6 to 8 O at 2.23–2.96 Å
Ca: neighbours 6 to 8 O at 2.19–2.90 Å
Ti: neighbours 6 O at 1.80–2.15 Å
P: neighbours 4 O at 1.48–1.57 Å
S: neighbours 4 O at 1.44–1.50 Å
O: neighbours 0 to 1 P at 1.48–1.57 Å, 0 to 2 Ca at 2.19–2.90 Å, 0 to 2 Na at 2.23–2.96 Å, 0 to 1 Ti at 1.80–2.15 Å, 0 to 1 S at 1.44–1.50 Å
Volume 487.5 Å³ per formula unit, formation energy -9026 kJ/mol

Na5Ca2Y2P3S3O24
Space group P1 (No. 1), 117 atoms in the conventional cell
Cell: a = 8.994 Å, b = 9.086 Å, c = 22.262 Å, α = 89.68 °, β = 89.86 °, γ = 60.84 °
Na: neighbours 5 to 9 O at 2.18–3.04 Å
Ca: neighbours 6 to 8 O at 2.21–2.79 Å
Y: neighbours 6 to 8 O at 2.15–2.70 Å
P: neighbours 4 O at 1.50–1.56 Å
S: neighbours 4 O at 1.44–1.51 Å
O: neighbours 0 to 1 P at 1.50–1.56 Å, 0 to 1 Y at 2.15–2.70 Å, 0 to 1 Ca at 2.21–2.79 Å, 0 to 3 Na at 2.18–3.04 Å, 0 to 1 S at 1.44–1.51 Å
Volume 529.6 Å³ per formula unit, formation energy -10019 kJ/mol

Na7Ca2Y2P5SO24
Space group P1 (No. 1), 123 atoms in the conventional cell
Cell: a = 9.108 Å, b = 9.129 Å, c = 21.892 Å, α = 89.81 °, β = 89.90 °, γ = 60.44 °
Na: neighbours 5 to 9 O at 2.18–3.01 Å
Ca: neighbours 6 to 8 O at 2.22–3.13 Å
Y: neighbours 6 to 8 O at 2.17–2.96 Å
P: neighbours 4 O at 1.51–1.57 Å
S: neighbours 4 O at 1.45–1.50 Å
O: neighbours 0 to 1 S at 1.45–1.50 Å, 0 to 2 Y at 2.17–2.96 Å, 1 to 4 Na at 2.18–3.01 Å, 0 to 2 Ca at 2.22–3.13 Å, 0 to 1 P at 1.51–1.57 Å
Volume 527.8 Å³ per formula unit, formation energy -11242 kJ/mol

Na2CaYPS2O12
Space group Cc (No. 9), 228 atoms in the conventional cell
Cell: a = 15.553 Å, b = 9.004 Å, c = 22.177 Å, β = 90.29 °
Na ×4; neighbours 9 O at 2.37–2.98 Å
Na ×4; neighbours 7 O at 2.20–2.66 Å
Na ×4; neighbours 8 O at 2.33–2.76 Å
Na ×4; neighbours 5 O at 2.23–2.98 Å
Na ×4; neighbours 6 O at 2.22–3.05 Å
Na ×4; neighbours 6 O at 2.31–2.75 Å
Ca ×4; neighbours 7 O at 2.25–2.67 Å
Ca ×4; neighbours 7 O at 2.23–3.05 Å
Ca ×4; neighbours 7 O at 2.25–2.53 Å
Y ×4; neighbours 7 O at 2.21–2.50 Å
Y ×4; neighbours 8 O at 2.22–2.66 Å
Y ×4; neighbours 7 O at 2.19–2.57 Å
P ×4; neighbours 4 O at 1.51–1.56 Å
P ×4; neighbours 4 O at 1.52–1.56 Å
P ×4; neighbours 4 O at 1.50–1.56 Å
S ×4; neighbours 4 O at 1.46–1.49 Å
S ×4; neighbours 4 O at 1.46–1.49 Å
S ×4; neighbours 4 O at 1.45–1.49 Å
S ×4; neighbours 4 O at 1.46–1.50 Å
S ×4; neighbours 4 O at 1.46–1.50 Å
S ×4; neighbours 4 O at 1.45–1.47 Å
O ×4; neighbours 1 P at 1.52 Å, 1 Ca at 2.32 Å, 2 Na at 2.39–2.98 Å
O ×4; neighbours 1 S at 1.47 Å, 1 Y at 2.42 Å, 1 Ca at 2.67 Å
O ×4; neighbours 1 S at 1.46 Å, 1 Ca at 2.33 Å, 1 Na at 3.05 Å
O ×4; neighbours 1 P at 1.56 Å, 1 Y at 2.21 Å, 2 Na at 2.31–2.70 Å
O ×4; neighbours 1 S at 1.46 Å, 1 Y at 2.28 Å
O ×4; neighbours 1 S at 1.49 Å, 1 Y at 2.31 Å, 1 Ca at 2.51 Å, 1 Na at 2.89 Å
O ×4; neighbours 1 S at 1.46 Å, 1 Ca at 2.23 Å
O ×4; neighbours 1 S at 1.50 Å, 1 Na at 2.38 Å, 1 Ca at 2.39 Å, 1 Y at 2.57 Å
O ×4; neighbours 1 P at 1.56 Å, 1 Na at 2.37 Å, 1 Ca at 2.40 Å, 1 Y at 2.50 Å
O ×4; neighbours 1 S at 1.47 Å, 1 Y at 2.25 Å
O ×4; neighbours 1 P at 1.53 Å, 1 Y at 2.22 Å, 1 Ca at 3.05 Å
O ×4; neighbours 1 S at 1.47 Å, 1 Y at 2.49 Å, 1 Na at 2.55 Å
O ×4; neighbours 1 S at 1.46 Å, 1 Ca at 2.32 Å, 1 Na at 2.76 Å
O ×4; neighbours 1 S at 1.45 Å, 1 Ca at 2.25 Å
O ×4; neighbours 1 P at 1.54 Å, 1 Na at 2.20 Å, 1 Ca at 2.49 Å, 1 Y at 2.66 Å
O ×4; neighbours 1 S at 1.50 Å, 1 Y at 2.35 Å, 1 Na at 2.60 Å
O ×4; neighbours 1 P at 1.56 Å, 1 Y at 2.22 Å, 1 Ca at 2.53 Å, 1 Na at 2.66 Å
O ×4; neighbours 1 S at 1.47 Å, 1 Y at 2.23 Å
O ×4; neighbours 1 S at 1.47 Å, 1 Ca at 2.36 Å, 2 Na at 2.49–2.98 Å
O ×4; neighbours 1 P at 1.50 Å, 1 Ca at 2.25 Å, 1 Na at 2.29 Å
O ×4; neighbours 1 S at 1.47 Å, 2 Na at 2.31–2.33 Å, 1 Ca at 2.37 Å
O ×4; neighbours 1 S at 1.49 Å, 1 Y at 2.33 Å, 2 Na at 2.43–2.56 Å
O ×4; neighbours 1 S at 1.46 Å, 1 Y at 2.27 Å
O ×4; neighbours 1 P at 1.55 Å, 2 Na at 2.23–2.66 Å, 1 Y at 2.27 Å
O ×4; neighbours 1 P at 1.51 Å, 1 Ca at 2.28 Å, 1 Na at 2.38 Å
O ×4; neighbours 1 S at 1.46 Å, 1 Ca at 2.25 Å, 1 Na at 2.56 Å
O ×4; neighbours 1 S at 1.46 Å, 2 Na at 2.37–2.45 Å, 1 Ca at 2.48 Å
O ×4; neighbours 1 S at 1.47 Å, 1 Y at 2.37 Å, 1 Na at 2.52 Å
O ×4; neighbours 1 S at 1.47 Å, 1 Y at 2.32 Å, 2 Na at 2.70–2.73 Å
O ×4; neighbours 1 P at 1.54 Å, 2 Na at 2.22–2.40 Å, 1 Y at 2.31 Å
O ×4; neighbours 1 S at 1.45 Å, 1 Na at 2.31 Å, 1 Ca at 2.35 Å
O ×4; neighbours 1 P at 1.52 Å, 1 Ca at 2.36 Å, 2 Na at 2.38–2.54 Å
O ×4; neighbours 1 S at 1.46 Å, 1 Ca at 2.39 Å, 2 Na at 2.44–2.54 Å
O ×4; neighbours 1 P at 1.56 Å, 1 Y at 2.19 Å, 2 Na at 2.51–2.75 Å
O ×4; neighbours 1 S at 1.46 Å, 1 Na at 2.36 Å, 1 Y at 2.57 Å
O ×4; neighbours 1 S at 1.49 Å, 1 Y at 2.31 Å, 2 Na at 2.43–2.50 Å
Volume 258.8 Å³ per formula unit, formation energy -4716 kJ/mol

Na7Ca2Zn2P3S3O24
Space group P1 (No. 1), 123 atoms in the conventional cell
Cell: a = 8.993 Å, b = 9.021 Å, c = 21.812 Å, α = 90.62 °, β = 90.52 °, γ = 119.87 °
Na: neighbours 6 to 8 O at 2.26–3.05 Å
Ca: neighbours 6 to 7 O at 2.21–3.13 Å
Zn: neighbours 5 to 6 O at 1.95–2.35 Å
P: neighbours 4 O at 1.52–1.57 Å
S: neighbours 4 O at 1.46–1.49 Å
O: neighbours 0 to 1 P at 1.52–1.57 Å, 0 to 1 Zn at 1.95–2.35 Å, 0 to 3 Na at 2.26–3.05 Å, 0 to 1 S at 1.46–1.49 Å, 0 to 2 Ca at 2.21–3.13 Å
Volume 511.4 Å³ per formula unit, formation energy -9361 kJ/mol

Na5Ca2Zn2PS5O24
Space group P1 (No. 1), 117 atoms in the conventional cell
Cell: a = 8.865 Å, b = 8.942 Å, c = 21.678 Å, α = 89.34 °, β = 89.46 °, γ = 60.44 °
Na: neighbours 6 to 9 O at 2.18–3.02 Å
Ca: neighbours 7 to 8 O at 2.20–3.12 Å
Zn: neighbours 4 to 6 O at 1.91–2.32 Å
P: neighbours 4 O at 1.52–1.56 Å
S: neighbours 4 O at 1.44–1.51 Å
O: neighbours 0 to 1 P at 1.52–1.56 Å, 0 to 2 Ca at 2.20–3.12 Å, 0 to 3 Na at 2.18–3.02 Å, 0 to 1 S at 1.44–1.51 Å, 0 to 1 Zn at 1.91–2.32 Å
Volume 498.2 Å³ per formula unit, formation energy -8168 kJ/mol